# Relaxed crystal structures (computed, ±5 kJ/mol per atom)

### NaNiO2
Space group C2/m (No. 12), 8 atoms in the conventional cell
Cell: a = 5.310 Å, b = 2.822 Å, c = 5.550 Å, β = 110.68 °
Na ×2 at 0.5000 0.0000 0.0000; neighbours 6 O at 2.31–2.34 Å
Ni ×2 at 0.0000 0.0000 0.5000; neighbours 6 O at 1.90–2.16 Å
O ×4 at 0.2143 0.5000 0.6972; neighbours 3 Ni at 1.90–2.16 Å, 3 Na at 2.31–2.34 Å
Volume 38.9 Å³ per formula unit, formation energy -541 kJ/mol

---

### NaW2Br6O2
Space group Immm (No. 71), 22 atoms in the conventional cell
Cell: a = 3.767 Å, b = 10.309 Å, c = 12.958 Å
Na ×2 at 0.5000 0.5000 0.0000; neighbours 8 Br at 3.11 Å
W ×4 at 0.0000 0.1401 0.0000; neighbours 2 O at 1.88 Å, 4 Br at 2.53–2.55 Å, 1 W at 2.89 Å
Br ×8 at 0.0000 0.3248 0.8689; neighbours 1 W at 2.55 Å, 2 Na at 3.11 Å
Br ×4 at 0.5000 0.5000 0.6599; neighbours 2 W at 2.53 Å
O ×4 at 0.5000 0.8609 0.0000; neighbours 2 W at 1.88 Å
Volume 251.6 Å³ per formula unit, formation energy -1299 kJ/mol

---

### ZnBi4O9
Space group P2/c (No. 13), 28 atoms in the conventional cell
Cell: a = 7.965 Å, b = 5.682 Å, c = 10.997 Å, β = 128.06 °
Zn ×2 at 0.5000 0.2802 0.7500; neighbours 4 O at 1.98–2.08 Å
Bi ×4 at 0.7025 0.6904 0.0600; neighbours 6 O at 2.03–2.17 Å
Bi ×4 at 0.8793 0.2285 0.3526; neighbours 7 O at 2.19–2.84 Å
O ×2 at 0.0000 0.5644 0.2500; neighbours 4 Bi at 2.09–2.68 Å
O ×4 at 0.3327 0.8854 0.3019; neighbours 1 Zn at 1.98 Å, 2 Bi at 2.03–2.45 Å
O ×4 at 0.2034 0.0477 0.0144; neighbours 3 Bi at 2.05–2.58 Å
O ×4 at 0.2482 0.4907 0.5801; neighbours 1 Zn at 2.08 Å, 3 Bi at 2.13–2.84 Å
O ×4 at 0.6223 0.6363 0.6163; neighbours 3 Bi at 2.09–2.23 Å
Volume 195.9 Å³ per formula unit, formation energy -1442 kJ/mol

---

### TbRu2CP
Space group Cmcm (No. 63), 20 atoms in the conventional cell
Cell: a = 3.757 Å, b = 10.989 Å, c = 7.001 Å
Tb ×4 at 0.5000 0.0445 0.2500; neighbours 4 C at 2.61 Å, 3 P at 3.04–3.09 Å, 10 Ru at 3.14–3.47 Å, 4 Tb at 3.63–3.76 Å
P ×4 at 0.0000 0.2681 0.2500; neighbours 6 Ru at 2.41–2.44 Å, 3 Tb at 3.04–3.09 Å
Ru ×8 at 0.0000 0.1659 0.9461; neighbours 1 C at 1.86 Å, 3 P at 2.41–2.44 Å, 3 Ru at 2.74 Å, 5 Tb at 3.14–3.47 Å
C ×4 at 0.0000 0.0000 0.5000; neighbours 2 Ru at 1.86 Å, 4 Tb at 2.61 Å
Volume 72.3 Å³ per formula unit, formation energy -336 kJ/mol

---

### LiFeBO4
Space group Pnma (No. 62), 28 atoms in the conventional cell
Cell: a = 9.659 Å, b = 5.912 Å, c = 4.347 Å
Li ×4 at 0.7748 0.7500 0.4612; neighbours 6 O at 2.04–2.19 Å
Fe ×4 at 0.0000 0.0000 0.0000; neighbours 6 O at 1.82–2.07 Å
B ×4 at 0.9140 0.2500 0.4044; neighbours 4 O at 1.40–1.58 Å
O ×4 at 0.9389 0.7500 0.7556; neighbours 1 B at 1.58 Å, 2 Fe at 1.91 Å, 1 Li at 2.04 Å
O ×4 at 0.9146 0.2500 0.7272; neighbours 1 B at 1.40 Å, 2 Fe at 2.07 Å, 1 Li at 2.09 Å
O ×8 at 0.8558 0.4561 0.2623; neighbours 1 B at 1.48 Å, 1 Fe at 1.82 Å, 2 Li at 2.09–2.19 Å
Volume 62.1 Å³ per formula unit, formation energy -1350 kJ/mol

---

### SrSn2H10Cl6O5
Space group C2/c (No. 15), 96 atoms in the conventional cell
Cell: a = 14.866 Å, b = 11.911 Å, c = 8.984 Å, β = 116.08 °
Sr ×4 at 0.5000 0.4930 0.2500; neighbours 7 O at 2.51–2.72 Å, 2 Cl at 3.03 Å
Sn ×8 at 0.6315 0.1068 0.9810; neighbours 6 Cl at 2.57–3.38 Å
H ×8 at 0.7781 0.8875 0.0822; neighbours 1 O at 0.97 Å
H ×8 at 0.8152 0.8810 0.2710; neighbours 1 O at 0.97 Å
H ×8 at 0.4431 0.6696 0.4542; neighbours 1 O at 0.97 Å
H ×8 at 0.8522 0.0923 0.3753; neighbours 1 O at 0.97 Å
H ×8 at 0.4434 0.2333 0.2262; neighbours 1 O at 0.97 Å
Cl ×8 at 0.6901 0.1395 0.2983; neighbours 1 Sn at 2.62 Å
Cl ×8 at 0.4450 0.1333 0.9087; neighbours 3 Sn at 2.57–3.38 Å
Cl ×8 at 0.6407 0.3255 0.9634; neighbours 2 Sn at 2.62–3.30 Å, 1 Sr at 3.03 Å
O ×8 at 0.8197 0.9258 0.1844; neighbours 2 H at 0.97 Å, 1 Sr at 2.60 Å
O ×8 at 0.4247 0.5907 0.4368; neighbours 2 H at 0.97 Å, 2 Sr at 2.66–2.72 Å
O ×4 at 0.5000 0.2824 0.2500; neighbours 2 H at 0.97 Å, 1 Sr at 2.51 Å
Volume 357.2 Å³ per formula unit, formation energy -3160 kJ/mol